# Crystal structures (computed, ±0.05 eV/atom)

### GaSn2NbO6
Space group Fm-3m (No. 225), 40 atoms in the conventional cell
Cell: a = 7.861 Å
Nb ×4 at 0.5000 0.5000 0.0000; neighbours 6 O at 1.97 Å
Ga ×4 at 0.5000 0.5000 0.5000; neighbours 6 O at 1.96 Å
Sn ×8 at 0.7500 0.2500 0.2500; neighbours 12 O at 2.78 Å
O ×24 at 0.7495 0.0000 0.0000; neighbours 1 Ga at 1.96 Å, 1 Nb at 1.97 Å, 4 Sn at 2.78 Å
Volume 121.5 Å³ per formula unit, formation energy -1.962 eV/atom

### NbRu2Ga
Space group Fm-3m (No. 225), 16 atoms in the conventional cell
Cell: a = 6.137 Å
Nb ×4 at 0.0000 0.0000 0.0000; neighbours 8 Ru at 2.66 Å, 6 Ga at 3.07 Å
Ga ×4 at 0.5000 0.5000 0.5000; neighbours 8 Ru at 2.66 Å, 6 Nb at 3.07 Å
Ru ×8 at 0.2500 0.2500 0.7500; neighbours 4 Ga at 2.66 Å, 4 Nb at 2.66 Å, 6 Ru at 3.07 Å
Volume 57.8 Å³ per formula unit, formation energy -0.575 eV/atom

### GaNb4S8
Space group F-43m (No. 216), 52 atoms in the conventional cell
Cell: a = 9.953 Å
Nb ×16 at 0.6447 0.8553 0.1447; neighbours 6 S at 2.41–2.63 Å
Ga ×4 at 0.2500 0.7500 0.2500; neighbours 4 S at 2.29 Å
S ×16 at 0.8832 0.8832 0.1168; neighbours 3 Nb at 2.41 Å
S ×16 at 0.6170 0.6170 0.6170; neighbours 1 Ga at 2.29 Å, 3 Nb at 2.63 Å
Volume 246.5 Å³ per formula unit, formation energy -1.186 eV/atom

### GaNb4Se8
Space group F-43m (No. 216), 52 atoms in the conventional cell
Cell: a = 10.389 Å
Nb ×16 at 0.1032 0.1032 0.1032; neighbours 6 Se at 2.53–2.76 Å
Ga ×4 at 0.5000 0.5000 0.5000; neighbours 4 Se at 2.42 Å
Se ×16 at 0.3654 0.8654 0.8654; neighbours 1 Ga at 2.42 Å, 3 Nb at 2.76 Å
Se ×16 at 0.1357 0.8643 0.1357; neighbours 3 Nb at 2.53 Å
Volume 280.3 Å³ per formula unit, formation energy -0.971 eV/atom

### Nb6GaSn
Space group Pm-3 (No. 200), 8 atoms in the conventional cell
Cell: a = 5.213 Å
Nb ×6 at 0.5000 0.0000 0.2453; neighbours 10 Nb at 2.56–3.19 Å, 2 Ga at 2.90 Å, 2 Sn at 2.92 Å
Ga ×1 at 0.0000 0.0000 0.0000; neighbours 12 Nb at 2.90 Å
Sn ×1 at 0.5000 0.5000 0.5000; neighbours 12 Nb at 2.92 Å
Volume 141.7 Å³ per formula unit, formation energy -0.232 eV/atom

### Zr4NbGa3
Space group I4/mcm (No. 140), 32 atoms in the conventional cell
Cell: a = 10.737 Å, c = 5.290 Å
Zr ×16 at 0.7205 0.5805 0.0000; neighbours 6 Ga at 2.85–3.06 Å, 7 Zr at 3.02–3.56 Å, 2 Nb at 3.39 Å
Nb ×4 at 0.0000 0.5000 0.7500; neighbours 2 Nb at 2.64 Å, 4 Ga at 2.75 Å, 8 Zr at 3.39 Å
Ga ×8 at 0.1587 0.6587 0.0000; neighbours 2 Nb at 2.75 Å, 8 Zr at 2.88–3.06 Å
Ga ×4 at 0.0000 0.0000 0.2500; neighbours 2 Ga at 2.64 Å, 8 Zr at 2.85 Å
Volume 152.4 Å³ per formula unit, formation energy -0.569 eV/atom

### Nd5Ga3
Space group I4/mcm (No. 140), 32 atoms in the conventional cell
Cell: a = 7.921 Å, c = 13.638 Å
Nd ×4 at 0.5000 0.5000 0.0000; neighbours 6 Ga at 3.16–3.41 Å, 8 Nd at 3.58 Å
Nd ×16 at 0.6726 0.1726 0.3489; neighbours 5 Ga at 3.11–3.23 Å, 11 Nd at 3.21–4.15 Å
Ga ×4 at 0.0000 0.0000 0.2500; neighbours 10 Nd at 3.23–3.41 Å
Ga ×8 at 0.8808 0.3808 0.5000; neighbours 1 Ga at 2.67 Å, 8 Nd at 3.11–3.16 Å
Volume 213.9 Å³ per formula unit, formation energy -0.536 eV/atom

### NdGa3
Space group Pm-3m (No. 221), 4 atoms in the conventional cell
Cell: a = 4.308 Å
Nd ×1 at 0.5000 0.5000 0.5000; neighbours 12 Ga at 3.05 Å, 6 Nd at 4.31 Å
Ga ×3 at 0.0000 0.0000 0.5000; neighbours 4 Nd at 3.05 Å, 8 Ga at 3.05 Å
Volume 80.0 Å³ per formula unit, formation energy -0.603 eV/atom


# Crystal structures (±5 kJ/mol per atom)

Sr2ZnGa
Space group Fm-3m (No. 225), 16 atoms in the conventional cell
Cell: a = 7.756 Å
Sr ×8 at 0.2500 0.7500 0.2500
Zn ×4 at 0.5000 0.0000 0.0000
Ga ×4 at 0.0000 0.0000 0.0000
Volume 116.6 Å³ per formula unit, formation energy -104 kJ/mol
Same arrangement of atoms: Yb2AgHg, Sr2PtCu, LiTm2Al, Pr2AgIn

---

Ta5Ga3
Space group C2/c (No. 15), 32 atoms in the conventional cell
Cell: a = 13.087 Å, b = 7.721 Å, c = 5.310 Å, β = 92.42 °
Ta ×8 at 0.3309 0.0160 0.4998
Ta ×8 at 0.1141 0.1117 0.7040
Ta ×4 at 0.5000 0.7455 0.2500
Ga ×8 at 0.3004 0.2973 0.7879
Ga ×4 at 0.5000 0.1034 0.2500
Volume 134.0 Å³ per formula unit, formation energy -221 kJ/mol

---

TaTc2Ga
Space group Fm-3m (No. 225), 16 atoms in the conventional cell
Cell: a = 6.211 Å
Ta ×4 at 0.5000 0.0000 0.0000
Ga ×4 at 0.5000 0.0000 0.5000
Tc ×8 at 0.2500 0.7500 0.2500
Volume 59.9 Å³ per formula unit, formation energy -130 kJ/mol
Same arrangement of atoms: TiV2Re, MgMnRh2, CaRh2Sn, Zr2TiAl


# AlGaO3 polymorphs (±7 meV/atom)

a) Pnma, 43.5 Å³ per formula unit, energy above the lowest 84 meV/atom
   Al: 6 O at 1.86–1.98 Å
   Ga: 4 O at 1.89–1.97 Å
   O: 1 to 2 Ga at 1.89–1.97 Å, 2 Al at 1.86–1.98 Å
b) Pna2_1, 47.1 Å³ per formula unit, energy above the lowest 2 meV/atom
   Al: 5 to 6 O at 1.80–2.19 Å
   Ga: 4 to 6 O at 1.80–2.01 Å
   O: 0 to 3 Ga at 1.80–2.01 Å, 1 to 3 Al at 1.80–2.19 Å
c) Pna2_1, 47.5 Å³ per formula unit, energy above the lowest 0 meV/atom
   Al: 4 to 6 O at 1.74–1.97 Å
   Ga: 5 to 6 O at 1.86–2.20 Å
   O: 0 to 3 Al at 1.74–1.97 Å, 1 to 3 Ga at 1.86–2.20 Å